Crystal structures (computed, from a machine-learned potential, ±1.2 kcal/mol per atom)

### YVW2O8
Space group P1 (No. 1), 12 atoms in the conventional cell
Cell: a = 5.018 Å, b = 5.596 Å, c = 5.791 Å, α = 106.67 °, β = 92.51 °, γ = 107.96 °
Y ×1 at 0.4784 0.0992 0.7096
V ×1 at 0.9717 0.0982 0.2295
W ×1 at 0.7209 0.5928 0.3983
W ×1 at 0.2179 0.6122 0.0520
O ×1 at 0.7100 0.8170 0.6816
O ×1 at 0.7522 0.2950 0.4827
O ×1 at 0.6099 0.7867 0.1820
O ×1 at 0.8392 0.3785 0.0572
O ×1 at 0.1926 0.8856 0.9545
O ×1 at 0.2600 0.3928 0.7784
O ×1 at 0.3258 0.4047 0.2654
O ×1 at 0.1214 0.8334 0.3872
Volume 146.6 Å³ per formula unit, formation energy -696 kcal/mol

### Dy5Bi3
Space group Pnma (No. 62), 32 atoms in the conventional cell
Cell: a = 11.824 Å, b = 9.418 Å, c = 8.154 Å
Dy ×8 at 0.5639 0.0614 0.3111
Dy ×4 at 0.7286 0.2500 0.6772
Dy ×4 at 0.5044 0.2500 0.9811
Dy ×4 at 0.7909 0.2500 0.1634
Bi ×4 at 0.9723 0.2500 0.8970
Bi ×8 at 0.8244 0.0069 0.4378
Volume 227.0 Å³ per formula unit, formation energy -160 kcal/mol

### Ce2UO6
Space group P-3m1 (No. 164), 9 atoms in the conventional cell
Cell: a = 3.822 Å, c = 9.343 Å
Ce ×2 at 0.3333 0.6667 0.6657
U ×1 at 0.0000 0.0000 0.0000
O ×2 at 0.0000 0.0000 0.2469
O ×2 at 0.3333 0.6667 0.9195
O ×2 at 0.6667 0.3333 0.5837
Volume 118.2 Å³ per formula unit, formation energy -791 kcal/mol
Same arrangement of atoms: Ce2ZrO6, Ce2ThO6

### K6InP3
Space group P-1 (No. 2), 20 atoms in the conventional cell
Cell: a = 8.747 Å, b = 8.794 Å, c = 9.857 Å, α = 82.39 °, β = 72.72 °, γ = 61.60 °
K ×2 at 0.3611 0.4882 0.8679
K ×2 at 0.5909 0.1486 0.3914
K ×2 at 0.6416 0.1307 0.0042
K ×2 at 0.1689 0.8091 0.3894
K ×2 at 0.1678 0.4514 0.6026
K ×2 at 0.0491 0.2299 0.8942
In ×2 at 0.2422 0.1762 0.2469
P ×2 at 0.4826 0.1143 0.7438
P ×2 at 0.0408 0.8301 0.7626
P ×2 at 0.2697 0.4515 0.2391
Volume 318.4 Å³ per formula unit, formation energy -98 kcal/mol

### La5Ga4SnSb10
Space group P1 (No. 1), 40 atoms in the conventional cell
Cell: a = 4.394 Å, b = 11.635 Å, c = 21.779 Å, α = 100.79 °, β = 90.00 °, γ = 90.05 °
La ×1 at 0.2504 0.7250 0.9734
La ×1 at 0.2539 0.7235 0.1709
La ×1 at 0.2535 0.7194 0.3709
La ×1 at 0.2474 0.7196 0.5742
La ×1 at 0.2456 0.7242 0.7757
La ×1 at 0.7506 0.2753 0.0279
La ×1 at 0.7467 0.2759 0.2259
La ×1 at 0.7460 0.2798 0.4273
La ×1 at 0.7519 0.2807 0.6307
La ×1 at 0.7545 0.2767 0.8307
Ga ×1 at 0.4994 0.0002 0.9710
Ga ×1 at 0.4995 0.9999 0.1659
Ga ×1 at 0.5003 0.9999 0.3532
Ga ×1 at 0.5001 0.9999 0.5608
Ga ×1 at 0.4998 0.0002 0.7753
Ga ×1 at 0.9996 0.0002 0.8345
Ga ×1 at 0.9994 0.0000 0.0301
Ga ×1 at 0.9997 0.9998 0.2251
Sn ×1 at 0.0005 0.9998 0.4268
Sn ×1 at 1.0000 0.0000 0.6337
Sb ×1 at 0.2514 0.4995 0.8517
Sb ×1 at 0.2499 0.5005 0.6521
Sb ×1 at 0.2480 0.4999 0.4504
Sb ×1 at 0.2493 0.4986 0.2491
Sb ×1 at 0.2509 0.4989 0.0501
Sb ×1 at 0.7486 0.5015 0.7524
Sb ×1 at 0.7492 0.4997 0.5510
Sb ×1 at 0.7515 0.4993 0.3493
Sb ×1 at 0.7516 0.5006 0.1498
Sb ×1 at 0.7505 0.5015 0.9514
Sb ×1 at 0.2558 0.1840 0.7215
Sb ×1 at 0.2525 0.1855 0.5199
Sb ×1 at 0.2446 0.1821 0.3171
Sb ×1 at 0.2489 0.1776 0.1177
Sb ×1 at 0.2522 0.1773 0.9189
Sb ×1 at 0.7486 0.8230 0.8837
Sb ×1 at 0.7438 0.8160 0.6846
Sb ×1 at 0.7465 0.8143 0.4825
Sb ×1 at 0.7554 0.8177 0.2806
Sb ×1 at 0.7522 0.8225 0.0824
Volume 546.9 Å³ per formula unit, formation energy -383 kcal/mol

### Li4Ni3Sn2O10
Space group P-1 (No. 2), 38 atoms in the conventional cell
Cell: a = 6.525 Å, b = 7.884 Å, c = 7.894 Å, α = 94.73 °, β = 113.27 °, γ = 91.08 °
Li ×2 at 0.1180 0.6920 0.8100
Li ×2 at 0.8105 0.6071 0.3901
Li ×2 at 0.2502 0.7606 0.4774
Li ×2 at 0.3450 0.0987 0.4279
Ni ×2 at 0.9465 0.6592 0.0961
Ni ×1 at 0.5000 0.5000 0.0000
Ni ×1 at 0.0000 0.0000 0.0000
Ni ×2 at 0.4519 0.1520 0.0994
Sn ×2 at 0.3459 0.4589 0.2978
Sn ×2 at 0.8299 0.9510 0.3018
O ×2 at 0.7778 0.4557 0.9666
O ×2 at 0.9310 0.4509 0.6809
O ×2 at 0.3990 0.6099 0.7816
O ×2 at 0.5418 0.6600 0.4680
O ×2 at 0.9146 0.1269 0.7866
O ×2 at 0.6766 0.7270 0.1421
O ×2 at 0.0359 0.1621 0.4576
O ×2 at 0.1674 0.2393 0.1307
O ×2 at 0.2571 0.9390 0.9430
O ×2 at 0.4207 0.9490 0.6526
Volume 185.6 Å³ per formula unit, formation energy -754 kcal/mol

### K2AgAu
Space group Fm-3m (No. 225), 16 atoms in the conventional cell
Cell: a = 7.923 Å
K ×8 at 0.7500 0.2500 0.2500
Ag ×4 at 0.5000 0.5000 0.5000
Au ×4 at 0.0000 0.0000 0.0000
Volume 124.3 Å³ per formula unit, formation energy 4 kcal/mol
Same arrangement of atoms: Lu2IrZn, Yb2CdIn, Gd2ZnIn, Dy2RhZn

### AgYS2
Space group R3m (No. 160), 12 atoms in the conventional cell
Cell: a = 3.938 Å, c = 20.795 Å
Y ×3 at 0.6667 0.3333 0.3331
Ag ×3 at 0.0000 0.0000 0.1488
S ×3 at 0.0000 0.0000 0.2659
S ×3 at 0.6667 0.3333 0.0779
Volume 93.1 Å³ per formula unit, formation energy -142 kcal/mol
Same arrangement of atoms: CuAlS2, MgVS2, CuCrS2

* * *

Crystal structures (±0.05 eV/atom)

Nb3Co5B2
Space group P4/mbm (No. 127), 20 atoms in the conventional cell
Cell: a = 8.390 Å, c = 3.254 Å
Nb ×4 at 0.6736 0.1736 0.0000; neighbours 3 B at 2.44–2.51 Å, 10 Co at 2.63–2.76 Å, 4 Nb at 3.10–3.25 Å
Nb ×2 at 0.0000 0.0000 0.0000; neighbours 8 Co at 2.53 Å, 6 Nb at 3.10–3.25 Å
Co ×2 at 0.5000 0.0000 0.5000; neighbours 4 B at 2.16 Å, 6 Co at 2.42–3.25 Å, 4 Nb at 2.63 Å
Co ×8 at 0.2198 0.0702 0.5000; neighbours 2 B at 2.15 Å, 6 Co at 2.42–3.25 Å, 6 Nb at 2.53–2.76 Å
B ×4 at 0.1203 0.6203 0.0000; neighbours 6 Co at 2.15 Å, 3 Nb at 2.44–2.51 Å
Volume 114.5 Å³ per formula unit, formation energy -0.330 eV/atom

PrNiBi
Space group F-43m (No. 216), 12 atoms in the conventional cell
Cell: a = 6.548 Å
Pr ×4 at 0.2500 0.2500 0.7500; neighbours 4 Ni at 2.84 Å, 6 Bi at 3.27 Å, 12 Pr at 4.63 Å
Ni ×4 at 0.5000 0.5000 0.5000; neighbours 4 Bi at 2.84 Å, 4 Pr at 2.84 Å
Bi ×4 at 0.2500 0.2500 0.2500; neighbours 4 Ni at 2.84 Å, 6 Pr at 3.27 Å
Volume 70.2 Å³ per formula unit, formation energy -0.817 eV/atom